Crystal structures (computed, ±1.2 kcal/mol per atom)

### Eu2AgPb
Space group Fm-3m (No. 225), 16 atoms in the conventional cell
Cell: a = 7.806 Å
Eu ×8 at 0.2500 0.2500 0.7500
Ag ×4 at 0.0000 0.0000 0.0000
Pb ×4 at 0.5000 0.0000 0.0000
Volume 118.9 Å³ per formula unit, formation energy -49 kcal/mol

---

### Sr2Ni2GaO7
Space group Ima2 (No. 46), 48 atoms in the conventional cell
Cell: a = 24.796 Å, b = 4.934 Å, c = 4.904 Å
Sr ×8 at 0.3478 0.9968 0.5100
Ga ×4 at 0.2500 0.4353 0.4495
Ni ×8 at 0.5506 0.9996 0.0100
O ×8 at 0.4380 0.8191 0.3301
O ×4 at 0.2500 0.4307 0.0653
O ×8 at 0.6782 0.4854 0.5180
O ×8 at 0.5627 0.6805 0.1903
Volume 150.0 Å³ per formula unit, formation energy -480 kcal/mol

---

### Ba2CuP6O18
Space group P2_1/c (No. 14), 108 atoms in the conventional cell
Cell: a = 9.466 Å, b = 7.259 Å, c = 21.292 Å, β = 97.91 °
Ba ×4 at 0.2221 0.3483 0.9887
Ba ×4 at 0.6248 0.1132 0.1140
Cu ×4 at 0.8746 0.1791 0.7467
P ×4 at 0.9632 0.0378 0.8951
P ×4 at 0.4704 0.8911 0.6142
P ×4 at 0.5972 0.9453 0.7433
P ×4 at 0.1826 0.1440 0.7469
P ×4 at 0.0236 0.1408 0.6205
P ×4 at 0.7296 0.1614 0.9615
O ×4 at 0.5510 0.9252 0.4171
O ×4 at 0.8799 0.4228 0.3325
O ×4 at 0.8909 0.1295 0.9508
O ×4 at 0.7960 0.4609 0.7228
O ×4 at 0.9332 0.7330 0.2358
O ×4 at 0.0651 0.3269 0.5870
O ×4 at 0.4677 0.5870 0.1885
O ×4 at 0.1600 0.1115 0.6720
O ×4 at 0.4070 0.2222 0.4009
O ×4 at 0.3271 0.2504 0.2585
O ×4 at 0.6535 0.5175 0.4644
O ×4 at 0.6855 0.0935 0.7187
O ×4 at 0.4553 0.0334 0.1956
O ×4 at 0.6729 0.2266 0.3992
O ×4 at 0.9742 0.0014 0.4290
O ×4 at 0.2683 0.7136 0.9829
O ×4 at 0.1063 0.6688 0.8484
O ×4 at 0.8823 0.5783 0.5911
Volume 362.3 Å³ per formula unit, formation energy -1633 kcal/mol

### Eu4Pd
Space group I-42d (No. 122), 20 atoms in the conventional cell
Cell: a = 9.490 Å, c = 8.554 Å
Eu ×16 at 0.9766 0.8011 0.8297
Pd ×4 at 0.5000 0.5000 0.0000
Volume 192.6 Å³ per formula unit, formation energy -33 kcal/mol

### Na7Zr3TaSi6O24
Space group P1 (No. 1), 123 atoms in the conventional cell
Cell: a = 9.073 Å, b = 9.078 Å, c = 22.116 Å, α = 89.79 °, β = 89.74 °, γ = 60.10 °
Na: neighbours 6 to 8 O at 2.33–3.04 Å
Zr: neighbours 6 O at 1.99–2.20 Å
Ta: neighbours 6 O at 1.91–2.04 Å
Si: neighbours 4 O at 1.59–1.67 Å
O: neighbours 1 Si at 1.59–1.67 Å, 0 to 1 Zr at 1.99–2.20 Å, 0 to 3 Na at 2.33–3.04 Å, 0 to 1 Ta at 1.91–2.04 Å
Volume 526.4 Å³ per formula unit, formation energy -2900 kcal/mol

### MgLu2S4
Space group Fdd2 (No. 43), 56 atoms in the conventional cell
Cell: a = 12.233 Å, b = 12.859 Å, c = 7.764 Å
Lu ×16 at 0.2272 0.5031 0.3599
Mg ×8 at 0.2500 0.7500 0.0833
S ×16 at 0.1378 0.5838 0.6337
S ×16 at 0.1237 0.3348 0.8399
Volume 152.7 Å³ per formula unit, formation energy -345 kcal/mol

### BeN6O14
Space group Fdd2 (No. 43), 168 atoms in the conventional cell
Cell: a = 13.324 Å, b = 23.897 Å, c = 6.077 Å
Be ×8 at 0.5000 0.0000 0.5963
N ×16 at 0.0990 0.4422 0.3132
N ×16 at 0.0984 0.0564 0.3757
N ×16 at 0.4953 0.3204 0.7381
O ×16 at 0.0302 0.4430 0.4599
O ×16 at 0.1370 0.4860 0.2470
O ×16 at 0.1247 0.3959 0.2411
O ×16 at 0.1022 0.0170 0.2257
O ×16 at 0.0159 0.0744 0.4308
O ×16 at 0.1780 0.0727 0.4515
O ×16 at 0.4614 0.3225 0.5790
Volume 241.9 Å³ per formula unit, formation energy -197 kcal/mol

### K3WS3ClO
Space group Pca2_1 (No. 29), 36 atoms in the conventional cell
Cell: a = 12.347 Å, b = 6.241 Å, c = 12.225 Å
K ×4 at 0.2357 0.6039 0.7600
K ×4 at 0.2040 0.0386 0.0028
K ×4 at 0.9797 0.5871 0.9992
W ×4 at 0.9942 0.9967 0.7504
S ×4 at 0.5047 0.6526 0.7688
S ×4 at 0.1759 0.1043 0.2706
S ×4 at 0.4504 0.9110 0.0846
Cl ×4 at 0.7316 0.4729 0.0120
O ×4 at 0.4249 0.8670 0.3474
Volume 235.5 Å³ per formula unit, formation energy -328 kcal/mol

### Cu23Sb8S26
Space group P1 (No. 1), 171 atoms in the conventional cell
Cell: a = 8.836 Å, b = 8.906 Å, c = 43.406 Å, α = 89.82 °, β = 89.47 °, γ = 70.34 °
Cu: neighbours 3 to 4 S at 2.19–2.43 Å, 0 to 1 Sb at 2.69–2.87 Å
Sb: neighbours 3 S at 2.38–2.46 Å, 0 to 1 Cu at 2.69–2.87 Å
S: neighbours 2 to 6 Cu at 2.19–2.43 Å, 0 to 1 Sb at 2.38–2.46 Å
Volume 1072.2 Å³ per formula unit, formation energy -413 kcal/mol

Crystal structures (±0.05 eV/atom)

### EuPd2Cu3
Space group P6/mmm (No. 191), 6 atoms in the conventional cell
Cell: a = 5.190 Å, c = 4.223 Å
Eu ×1 at 0.0000 0.0000 0.0000
Cu ×3 at 0.5000 0.5000 0.5000
Pd ×2 at 0.6667 0.3333 0.0000
Volume 98.5 Å³ per formula unit, formation energy -0.343 eV/atom
Same arrangement of atoms: HoCo3Ni2, LaPd2Ga3, NdPd2Al3, LaNi2Zn3

### Li7Co3Mn2O12
Space group P1 (No. 1), 24 atoms in the conventional cell
Cell: a = 2.839 Å, b = 7.485 Å, c = 9.972 Å, α = 71.66 °, β = 89.46 °, γ = 80.11 °
Li ×1 at 0.0097 0.5027 0.2778
Li ×1 at 0.6567 0.1738 0.7323
Li ×1 at 0.3605 0.8206 0.2732
Li ×1 at 0.6798 0.1616 0.2644
Li ×1 at 0.3086 0.8399 0.7365
Li ×1 at 0.9838 0.5105 0.7162
Li ×1 at 0.5008 0.5043 0.4975
Mn ×1 at 0.8387 0.8226 0.0041
Mn ×1 at 0.1473 0.1698 0.9961
Co ×1 at 0.8346 0.8317 0.4982
Co ×1 at 0.5105 0.4957 0.0006
Co ×1 at 0.1684 0.1728 0.5024
O ×1 at 0.4663 0.6562 0.1183
O ×1 at 0.0928 0.3192 0.6182
O ×1 at 0.7134 0.0191 0.1074
O ×1 at 0.0779 0.3366 0.1051
O ×1 at 0.7411 0.0095 0.6078
O ×1 at 0.3986 0.6898 0.6109
O ×1 at 0.6049 0.3129 0.3895
O ×1 at 0.2033 0.9992 0.8879
O ×1 at 0.9159 0.6847 0.3811
O ×1 at 0.2601 0.9947 0.3927
O ×1 at 0.9443 0.6485 0.8925
O ×1 at 0.5819 0.3238 0.8893
Volume 197.9 Å³ per formula unit, formation energy -1.862 eV/atom

### FeTa2Re2Se8
Space group P3m1 (No. 156), 13 atoms in the conventional cell
Cell: a = 3.416 Å, c = 24.852 Å
Ta ×1 at 0.0000 0.0000 0.8808
Ta ×1 at 0.0000 0.0000 0.3730
Fe ×1 at 0.0000 0.0000 0.7475
Re ×1 at 0.0000 0.0000 0.6179
Re ×1 at 0.0000 0.0000 0.1277
Se ×1 at 0.3333 0.6667 0.6852
Se ×1 at 0.3333 0.6667 0.1903
Se ×1 at 0.6667 0.3333 0.8128
Se ×1 at 0.6667 0.3333 0.3059
Se ×1 at 0.6667 0.3333 0.9477
Se ×1 at 0.6667 0.3333 0.4400
Se ×1 at 0.3333 0.6667 0.5562
Se ×1 at 0.3333 0.6667 0.0651
Volume 251.2 Å³ per formula unit, formation energy -0.434 eV/atom
Same arrangement of atoms: CuTa2Re2Se8, MnTa2Re2Se8

### K9W20O60
Space group I4/m (No. 87), 178 atoms in the conventional cell
Cell: a = 17.310 Å, c = 7.641 Å
K ×8 at 0.7512 0.5784 0.0000
K ×8 at 0.7514 0.5785 0.5000
K ×2 at 0.0000 0.0000 0.5000
W ×16 at 0.0660 0.3600 0.2500
W ×16 at 0.0653 0.1433 0.7517
W ×8 at 0.2500 0.7500 0.7500
O ×16 at 0.8933 0.5373 0.2499
O ×8 at 0.0661 0.3585 0.5000
O ×8 at 0.0661 0.3585 0.0000
O ×16 at 0.6730 0.6715 0.7493
O ×16 at 0.0383 0.2501 0.7501
O ×8 at 0.0654 0.1433 0.0000
O ×8 at 0.0653 0.1423 0.5000
O ×16 at 0.8273 0.3270 0.2500
O ×16 at 0.6063 0.5372 0.2498
O ×8 at 0.7498 0.2502 0.0000
Volume 1144.7 Å³ per formula unit, formation energy -2.287 eV/atom

### Ca3Er3BGe2O13
Space group Pnn2 (No. 34), 44 atoms in the conventional cell
Cell: a = 7.331 Å, b = 7.338 Å, c = 10.392 Å
Ca ×4 at 0.7290 0.7698 0.5022
Ca ×2 at 0.0000 0.5000 0.2312
Er ×4 at 0.2277 0.2726 0.0016
Er ×2 at 0.5000 0.0000 0.2741
Ge ×2 at 0.5000 0.5000 0.2471
Ge ×2 at 0.5000 0.5000 0.7459
B ×2 at 0.5000 0.0000 0.0035
O ×2 at 0.0000 0.5000 0.9919
O ×4 at 0.0083 0.1982 0.8458
O ×4 at 0.8045 0.0083 0.6486
O ×4 at 0.8350 0.4940 0.4243
O ×4 at 0.4951 0.1631 0.0883
O ×4 at 0.8045 0.0129 0.3431
O ×4 at 0.4866 0.6928 0.6492
Volume 279.5 Å³ per formula unit, formation energy -3.266 eV/atom

### SrLaMnO4F
Space group P4/nmm (No. 129), 16 atoms in the conventional cell, origin choice 2
Cell: a = 3.755 Å, c = 13.760 Å
Sr ×2 at 0.2500 0.2500 0.9034
La ×2 at 0.2500 0.2500 0.6225
Mn ×2 at 0.7500 0.7500 0.7749
O ×2 at 0.7500 0.7500 0.9161
O ×2 at 0.7500 0.7500 0.6411
O ×4 at 0.2500 0.7500 0.7685
F ×2 at 0.2500 0.7500 0.5000
Volume 97.0 Å³ per formula unit, formation energy -3.105 eV/atom

### InPb2Bi
Space group I4/mmm (No. 139), 8 atoms in the conventional cell
Cell: a = 4.904 Å, c = 9.726 Å
In ×2 at 0.5000 0.5000 0.0000
Bi ×2 at 0.0000 0.0000 0.0000
Pb ×4 at 0.5000 0.0000 0.2500
Volume 116.9 Å³ per formula unit, formation energy 0.020 eV/atom
Same arrangement of atoms: MgAgAu2, Na2HgTl, Pd2PtCd, Pd2CuAu

### Ca2Zn4As4O17
Space group C2/c (No. 15), 108 atoms in the conventional cell
Cell: a = 19.365 Å, b = 7.598 Å, c = 9.791 Å, β = 102.77 °
Ca ×8 at 0.8957 0.2529 0.0918
Zn ×8 at 0.5928 0.4038 0.2036
Zn ×8 at 0.7128 0.0728 0.4876
As ×8 at 0.7545 0.2509 0.2069
As ×8 at 0.5610 0.2705 0.4887
O ×8 at 0.8101 0.4081 0.1759
O ×8 at 0.5848 0.4381 0.3949
O ×8 at 0.7689 0.2204 0.3804
O ×8 at 0.6047 0.0867 0.4674
O ×8 at 0.7795 0.0748 0.1267
O ×8 at 0.9262 0.1600 0.3420
O ×8 at 0.6689 0.2934 0.1358
O ×8 at 0.5273 0.2481 0.0684
O ×4 at 0.0000 0.3682 0.2500
Volume 351.3 Å³ per formula unit, formation energy -1.857 eV/atom

Crystal structures (±1.2 kcal/mol per atom)

EuPdIn
Space group P-62m (No. 189), 9 atoms in the conventional cell
Cell: a = 7.561 Å, c = 4.225 Å
Eu ×3 at 0.4133 0.4133 0.5000; neighbours 5 Pd at 3.11–3.13 Å, 6 In at 3.33–3.45 Å, 6 Eu at 3.95–4.22 Å
In ×3 at 0.7534 0.7534 0.0000; neighbours 4 Pd at 2.82–2.90 Å, 2 In at 3.23 Å, 6 Eu at 3.33–3.45 Å
Pd ×2 at 0.6667 0.3333 0.0000; neighbours 3 In at 2.90 Å, 6 Eu at 3.11 Å
Pd ×1 at 0.0000 0.0000 0.5000; neighbours 6 In at 2.82 Å, 3 Eu at 3.13 Å
Volume 69.7 Å³ per formula unit, formation energy -52 kcal/mol
Same arrangement of atoms: DyNiZn, ErAgPb, YbPtSn, DyAgGe

KScS2O8
Space group C2/m (No. 12), 24 atoms in the conventional cell
Cell: a = 8.388 Å, b = 5.267 Å, c = 7.843 Å, β = 93.97 °
K ×2 at 0.0000 0.0000 0.5000; neighbours 10 O at 2.83–3.18 Å
Sc ×2 at 0.5000 0.5000 0.0000; neighbours 6 O at 2.04–2.09 Å
S ×4 at 0.3677 0.0000 0.2135; neighbours 4 O at 1.44–1.48 Å
O ×4 at 0.3113 0.0000 0.3825; neighbours 1 S at 1.44 Å, 3 K at 2.83–3.18 Å
O ×8 at 0.4678 0.2276 0.1885; neighbours 1 S at 1.48 Å, 1 Sc at 2.09 Å, 1 K at 2.83 Å
O ×4 at 0.2379 0.0000 0.0771; neighbours 1 S at 1.47 Å, 1 Sc at 2.04 Å
Volume 172.8 Å³ per formula unit, formation energy -644 kcal/mol